# Relaxed crystal structures (calculated, ±3 kJ/mol per atom)

### MgAl2O4
Space group R3m (No. 160), 168 atoms in the conventional cell
Cell: a = 5.680 Å, c = 55.916 Å
Mg ×3 at 0.6667 0.3333 0.4889; neighbours 4 O at 1.90–1.96 Å
Mg ×3 at 0.0000 0.0000 0.4052; neighbours 4 O at 1.90–1.95 Å
Mg ×3 at 0.3333 0.6667 0.4162; neighbours 6 O at 1.98–2.05 Å
Mg ×3 at 0.0000 0.0000 0.6552; neighbours 4 O at 1.90–1.94 Å
Mg ×3 at 0.3333 0.6667 0.5728; neighbours 4 O at 1.90–1.93 Å
Mg ×3 at 0.3333 0.6667 0.6659; neighbours 6 O at 2.00–2.05 Å
Mg ×3 at 0.0000 0.0000 0.5947; neighbours 4 O at 1.93–2.03 Å
Mg ×3 at 0.0000 0.0000 0.4998; neighbours 6 O at 1.98–2.06 Å
Al ×9 at 0.6758 0.8379 0.4585; neighbours 6 O at 1.86–2.00 Å
Al ×9 at 0.0087 0.5044 0.3751; neighbours 6 O at 1.85–2.01 Å
Al ×9 at 0.0056 0.5028 0.6250; neighbours 6 O at 1.85–2.03 Å
Al ×3 at 0.6667 0.3333 0.4282; neighbours 4 O at 1.82–1.86 Å
Al ×9 at 0.3382 0.1691 0.5421; neighbours 6 O at 1.89–1.96 Å
Al ×3 at 0.0000 0.0000 0.3450; neighbours 4 O at 1.82–1.83 Å
Al ×3 at 0.6667 0.3333 0.5840; neighbours 6 O at 1.87–1.92 Å
Al ×3 at 0.3333 0.6667 0.5109; neighbours 4 O at 1.80–1.85 Å
O ×9 at 0.8470 0.6939 0.4767; neighbours 2 Al at 1.86 Å, 2 Mg at 1.90–1.98 Å
O ×3 at 0.0000 0.0000 0.4400; neighbours 3 Al at 1.90 Å, 1 Mg at 1.95 Å
O ×9 at 0.1804 0.3608 0.3932; neighbours 2 Al at 1.85 Å, 2 Mg at 1.90–1.98 Å
O ×9 at 0.0127 0.5063 0.4395; neighbours 3 Al at 1.82–1.95 Å, 1 Mg at 2.05 Å
O ×3 at 0.3333 0.6667 0.3566; neighbours 3 Al at 1.90 Å, 1 Mg at 1.94 Å
O ×3 at 0.3333 0.6667 0.4779; neighbours 4 Al at 1.85–2.00 Å
O ×9 at 0.1793 0.3585 0.6427; neighbours 2 Al at 1.85 Å, 2 Mg at 1.90–2.00 Å
O ×9 at 0.3473 0.1737 0.3561; neighbours 3 Al at 1.82–1.94 Å, 1 Mg at 2.05 Å
O ×3 at 0.6667 0.3333 0.3949; neighbours 4 Al at 1.86–2.01 Å
O ×3 at 0.3333 0.6667 0.6067; neighbours 1 Mg at 1.90 Å, 3 Al at 1.91 Å
O ×9 at 0.5189 0.0378 0.5616; neighbours 3 Al at 1.89–1.92 Å, 1 Mg at 1.93 Å
O ×9 at 0.3739 0.1869 0.6054; neighbours 3 Al at 1.87–1.91 Å, 1 Mg at 1.93 Å
O ×3 at 0.6667 0.3333 0.6456; neighbours 4 Al at 1.83–2.03 Å
O ×3 at 0.6667 0.3333 0.5241; neighbours 3 Al at 1.91 Å, 1 Mg at 1.96 Å
O ×9 at 0.6735 0.8367 0.5228; neighbours 3 Al at 1.80–1.96 Å, 1 Mg at 2.06 Å
O ×3 at 0.0000 0.0000 0.5584; neighbours 3 Al at 1.90 Å, 1 Mg at 2.03 Å
Volume 65.1 Å³ per formula unit, formation energy −2294 kJ/mol

### Li5Co4Si4O16
Space group Cc (No. 9), 116 atoms in the conventional cell
Cell: a = 12.952 Å, b = 9.927 Å, c = 10.279 Å, β = 90.29 °
Li ×4 at 0.5675 0.4643 0.8418; neighbours 4 O at 1.96–2.05 Å
Li ×4 at 0.0677 0.4655 0.8440; neighbours 4 O at 1.87–1.99 Å
Li ×4 at 0.8179 0.7129 0.6646; neighbours 4 O at 1.92–2.02 Å
Li ×4 at 0.8124 0.2193 0.6617; neighbours 4 O at 1.94–2.06 Å
Li ×4 at 0.4383 0.5081 0.5792; neighbours 4 O at 1.93–2.27 Å
Co ×4 at 0.3100 0.4617 0.8368; neighbours 4 O at 1.91–2.01 Å
Co ×4 at 0.8154 0.4654 0.8460; neighbours 4 O at 1.85–1.88 Å
Co ×4 at 0.0679 0.2230 0.6618; neighbours 4 O at 1.82–1.91 Å
Co ×4 at 0.0665 0.7087 0.6647; neighbours 4 O at 1.83–1.87 Å
Si ×4 at 0.9405 0.7144 0.9085; neighbours 4 O at 1.60–1.65 Å
Si ×4 at 0.9438 0.2145 0.9105; neighbours 4 O at 1.63 Å
Si ×4 at 0.6880 0.4669 0.5941; neighbours 4 O at 1.62–1.65 Å
Si ×4 at 0.1954 0.4649 0.5863; neighbours 4 O at 1.59–1.65 Å
O ×4 at 0.6965 0.4916 0.9420; neighbours 1 Si at 1.62 Å, 1 Co at 1.85 Å, 1 Li at 1.98 Å
O ×4 at 0.1894 0.5041 0.9345; neighbours 1 Si at 1.59 Å, 1 Li at 1.87 Å, 1 Co at 1.91 Å
O ×4 at 0.4397 0.5512 0.9001; neighbours 1 Si at 1.63 Å, 2 Li at 1.93–1.96 Å, 1 Co at 2.01 Å
O ×4 at 0.9372 0.5501 0.8945; neighbours 1 Si at 1.64 Å, 1 Co at 1.85 Å, 1 Li at 1.96 Å
O ×4 at 0.8382 0.7717 0.8411; neighbours 1 Si at 1.60 Å, 1 Co at 1.92 Å, 1 Li at 1.92 Å
O ×4 at 0.8419 0.2808 0.8419; neighbours 1 Si at 1.63 Å, 1 Co at 1.86 Å, 1 Li at 1.99 Å
O ×4 at 0.0440 0.2716 0.8330; neighbours 1 Si at 1.63 Å, 1 Co at 1.85 Å, 1 Li at 1.95 Å
O ×4 at 0.0427 0.7699 0.8326; neighbours 1 Si at 1.63 Å, 1 Co at 1.86 Å, 1 Li at 1.96 Å
O ×4 at 0.7867 0.5224 0.6756; neighbours 1 Si at 1.62 Å, 1 Co at 1.88 Å, 1 Li at 1.94 Å
O ×4 at 0.3019 0.5217 0.6521; neighbours 1 Si at 1.63 Å, 2 Li at 1.93–1.97 Å, 1 Co at 1.99 Å
O ×4 at 0.5811 0.5313 0.6543; neighbours 1 Si at 1.65 Å, 1 Co at 1.91 Å, 2 Li at 2.01–2.05 Å
O ×4 at 0.0954 0.5279 0.6630; neighbours 1 Si at 1.64 Å, 1 Co at 1.83 Å, 1 Li at 1.99 Å
O ×4 at 0.1824 0.8048 0.6156; neighbours 1 Si at 1.63 Å, 1 Co at 1.85 Å, 1 Li at 1.94 Å
O ×4 at 0.1898 0.3024 0.6176; neighbours 1 Si at 1.65 Å, 1 Co at 1.82 Å, 1 Li at 1.94 Å
O ×4 at 0.9493 0.7476 0.5650; neighbours 1 Si at 1.63 Å, 1 Co at 1.87 Å, 1 Li at 2.02 Å
O ×4 at 0.9490 0.2354 0.5609; neighbours 1 Si at 1.65 Å, 1 Co at 1.86 Å, 2 Li at 2.06–2.27 Å
Volume 330.4 Å³ per formula unit, formation energy −6429 kJ/mol